Crystal structure (computed, ±1.2 kcal/mol per atom)

Cd4NiH20Cl10O10
Space group P2_1/c (No. 14), 90 atoms in the conventional cell
Cell: a = 6.579 Å, b = 11.830 Å, c = 15.959 Å, β = 108.77 °
Cd ×4 at 0.3084 0.0184 0.5681
Cd ×4 at 0.8937 0.0281 0.6915
Ni ×2 at 0.5000 0.0000 0.0000
H ×4 at 0.1099 0.2419 0.7463
H ×4 at 0.2334 0.1514 0.8146
H ×4 at 0.6109 0.1980 0.0802
H ×4 at 0.8183 0.1264 0.0971
H ×4 at 0.4523 0.0118 0.8280
H ×4 at 0.6064 0.1076 0.8791
H ×4 at 0.2027 0.0829 0.0592
H ×4 at 0.1006 0.1073 0.9586
H ×4 at 0.8508 0.2366 0.9376
H ×4 at 0.8815 0.2029 0.8492
Cl ×4 at 0.9497 0.1283 0.5470
Cl ×4 at 0.2399 0.9198 0.6998
Cl ×4 at 0.3624 0.1128 0.4275
Cl ×4 at 0.5668 0.1585 0.6710
Cl ×4 at 0.8581 0.9056 0.8163
O ×4 at 0.0902 0.1740 0.7773
O ×4 at 0.6748 0.1382 0.0555
O ×4 at 0.4727 0.0669 0.8752
O ×4 at 0.2327 0.0827 0.0035
O ×4 at 0.8511 0.1721 0.9003
Volume 588.0 Å³ per formula unit, formation energy -1239 kcal/mol